# Median bond lengths in relaxed crystals (calculated, machine-learned potential)

bond: Pa(V)–O, U(V)–O, Pu(V)–O
neighbours: 6, 6, 6
average length, median (Å): 2.16, 2.14, 2.11
average length, middle 80% (Å): 2.15–2.18, 2.12–2.18, 2.10–2.13
crystals: 11, 23, 5
example: KPaO3, Ba2LuUO6, NaPuO3


# PaP2 polymorphs (±0.5 kcal/mol)

1) P4/nmm, 57.6 Å³ per formula unit, relative energy 0.0 kcal/mol
   Pa: 9 P at 2.78–2.90 Å, 8 Pa at 3.82–4.43 Å
   P: 5 Pa at 2.78–2.84 Å
   P: 4 Pa at 2.90 Å

2) P4/mmm, 63.4 Å³ per formula unit, relative energy 21.9 kcal/mol
   Pa: 8 P at 2.88 Å, 6 Pa at 3.61–4.86 Å
   P: 1 P at 2.21 Å, 4 Pa at 2.88 Å


# PmPaO4 polymorphs (±7 meV/atom)

A) I4_1/amd, 79.2 Å³ per formula unit, relative energy 0 meV/atom
   Pm: 8 O at 2.40 Å
   Pa: 8 O at 2.29 Å
   O: 2 Pa at 2.29 Å, 2 Pm at 2.40 Å
B) P4/mmm, 79.2 Å³ per formula unit, relative energy 3 meV/atom
   Pm: 8 O at 2.39 Å
   Pa: 8 O at 2.29 Å
   O: 2 Pa at 2.29 Å, 2 Pm at 2.39 Å


# PrPaO4 polymorphs

a) I4_1/amd, 80.7 Å³ per formula unit, energy above the lowest 0 meV/atom; a = 5.468 Å, c = 10.789 Å; origin choice 2
   Pr (0.500, 0.750, 0.875): 8 O at 2.42 Å
   Pa (0.000, 0.250, 0.875): 8 O at 2.30 Å
   O (0.250, 0.519, 0.250): 2 Pa at 2.30 Å, 2 Pr at 2.42 Å
b) P4/mmm, 80.6 Å³ per formula unit, energy above the lowest 3 meV/atom; a = 3.821 Å, c = 5.519 Å
   Pr (0.500, 0.500, 0.000): 8 O at 2.42 Å
   Pa (0.000, 0.000, 0.500): 8 O at 2.30 Å
   O (0.000, 0.500, 0.732): 2 Pa at 2.30 Å, 2 Pr at 2.42 Å


# PuPaO4 polymorphs (±0.9 kcal/mol)

a) P4/mmm, 79.9 Å³ per formula unit, relative energy 0.1 kcal/mol
   Pu: 8 O at 2.40 Å
   Pa: 8 O at 2.30 Å
   O: 2 Pa at 2.30 Å, 2 Pu at 2.40 Å
b) I4_1/amd, 79.9 Å³ per formula unit, relative energy 0.0 kcal/mol
   Pu: 8 O at 2.40 Å
   Pa: 8 O at 2.30 Å
   O: 2 Pa at 2.30 Å, 2 Pu at 2.40 Å


# Relaxed crystal structures (±0.07 eV per atom)

PaRe3
Space group I4/mmm (No. 139), 8 atoms in the conventional cell
Cell: a = 4.365 Å, c = 7.188 Å
Pa ×2 at 0.0000 0.0000 0.0000; neighbours 14 Re at 2.83–3.59 Å, 12 Pa at 4.36–4.74 Å
Re ×4 at 0.5000 0.0000 0.7500; neighbours 4 Pa at 2.83 Å, 10 Re at 2.83–3.59 Å
Re ×2 at 0.0000 0.0000 0.5000; neighbours 8 Re at 2.83 Å, 6 Pa at 3.09–3.59 Å
Volume 68.5 Å³ per formula unit, formation energy 1.36 eV per formula unit

Pa3Re
Space group P2_1/m (No. 11), 8 atoms in the conventional cell
Cell: a = 6.022 Å, b = 5.201 Å, c = 6.414 Å, β = 118.00 °
Pa ×2 at 0.7008 0.2500 0.8786; neighbours 14 Pa at 2.84–4.94 Å, 4 Re at 2.92–3.51 Å
Pa ×2 at 0.2200 0.2500 0.4344; neighbours 16 Pa at 2.95–4.98 Å, 4 Re at 2.97–3.12 Å
Pa ×2 at 0.1687 0.2500 0.8705; neighbours 16 Pa at 2.84–4.98 Å, 4 Re at 2.96–3.47 Å
Re ×2 at 0.3467 0.7500 0.6889; neighbours 12 Pa at 2.92–3.51 Å
Volume 88.7 Å³ per formula unit, formation energy 0.38 eV per formula unit

Pa3Re
Space group Fm-3m (No. 225), 16 atoms in the conventional cell
Cell: a = 7.044 Å
Pa ×8 at 0.2500 0.7500 0.7500; neighbours 22 Pa at 3.05–4.98 Å, 4 Re at 3.05 Å
Pa ×4 at 0.0000 0.0000 0.5000; neighbours 20 Pa at 3.05–4.98 Å, 6 Re at 3.52 Å
Re ×4 at 0.5000 0.0000 0.5000; neighbours 14 Pa at 3.05–3.52 Å
Volume 87.4 Å³ per formula unit, formation energy 0.52 eV per formula unit


# Pa–S compounds (±0.9 kcal/mol per atom of the compound)

| compound | S per Pa | formation energy per Pa (kcal/mol) | formation energy per S (kcal/mol) |
| --- | --- | --- | --- |
| Pa2S3 | 1.50 | -98 | -65 |
| PaS3 | 3.00 | -133 | -44 |

Pa2S3 + 3 S -> 2 PaS3: -69 ± 16 kcal/mol, or -23 per S


# ScPaO4 polymorphs (±0.9 kcal/mol)

1) P4/mmm, 70.4 Å³ per formula unit, relative energy 0.0 kcal/mol
   Sc: 8 O at 2.25 Å
   Pa: 8 O at 2.26 Å
   O: 2 Sc at 2.25 Å, 2 Pa at 2.26 Å
2) I4_1/amd, 70.3 Å³ per formula unit, relative energy 0.0 kcal/mol
   Sc: 8 O at 2.24 Å
   Pa: 8 O at 2.26 Å
   O: 2 Sc at 2.24 Å, 2 Pa at 2.26 Å


# PaSi3 polymorphs (±7 meV/atom)

a) Pm-3m, 68.4 Å³ per formula unit, energy above the lowest 0 meV/atom; a = 4.090 Å
   Pa (0.500, 0.500, 0.500): 12 Si at 2.89 Å, 6 Pa at 4.09 Å
   Si (0.500, 0.000, 0.000): 4 Pa at 2.89 Å

b) P6_3/mmc, 67.1 Å³ per formula unit, energy above the lowest 20 meV/atom; a = 5.847 Å, c = 4.535 Å
   Pa (0.333, 0.667, 0.750): 12 Si at 2.93–2.97 Å, 8 Pa at 4.07–4.53 Å
   Si (0.144, 0.289, 0.250): 2 Si at 2.53 Å, 4 Pa at 2.93–2.97 Å


# TbPaO4 polymorphs (±0.9 kcal/mol)

a) P4/mmm, 76.9 Å³ per formula unit, relative energy 0.2 kcal/mol; a = 3.783 Å, c = 5.372 Å
   Tb (0.000, 0.000, 0.000): 8 O at 2.35 Å
   Pa (0.500, 0.500, 0.500): 8 O at 2.29 Å
   O (0.500, 0.000, 0.739): 2 Pa at 2.29 Å, 2 Tb at 2.35 Å
b) I4_1/amd, 76.9 Å³ per formula unit, relative energy 0.0 kcal/mol; a = 5.365 Å, c = 10.691 Å; origin choice 2
   Tb (0.000, 0.250, 0.875): 8 O at 2.36 Å
   Pa (0.500, 0.750, 0.875): 8 O at 2.29 Å
   O (0.261, 0.500, 0.000): 2 Pa at 2.29 Å, 2 Tb at 2.36 Å